Relaxed crystal structures (computed, ±1.2 kcal/mol per atom)

### BaIn2S4
Space group Fddd (No. 70), 224 atoms in the conventional cell, origin choice 2
Cell: a = 13.076 Å, b = 21.542 Å, c = 21.716 Å
Ba ×16 at 0.6250 0.6250 0.8725; neighbours 8 S at 3.21–3.28 Å
Ba ×8 at 0.6250 0.6250 0.6250; neighbours 8 S at 3.21–3.27 Å
Ba ×8 at 0.6250 0.1250 0.6250; neighbours 8 S at 3.21–3.27 Å
In ×32 at 0.8749 0.7376 0.7494; neighbours 4 S at 2.41–2.49 Å
In ×32 at 0.5890 0.8038 0.7499; neighbours 4 S at 2.41–2.49 Å
S ×32 at 0.9830 0.9169 0.7489; neighbours 2 In at 2.41–2.49 Å, 2 Ba at 3.21 Å
S ×32 at 0.7510 0.3441 0.7511; neighbours 2 In at 2.41–2.49 Å, 2 Ba at 3.21 Å
S ×32 at 0.4992 0.5000 0.5855; neighbours 2 In at 2.48 Å, 2 Ba at 3.25–3.27 Å
S ×32 at 0.4989 0.0003 0.4150; neighbours 2 In at 2.48 Å, 2 Ba at 3.27–3.28 Å
Volume 191.1 Å³ per formula unit, formation energy −215 kcal/mol

### Na6Zn2Sn2Si3S3O24
Space group P1 (No. 1), 120 atoms in the conventional cell
Cell: a = 8.852 Å, b = 8.888 Å, c = 21.746 Å, α = 89.16 °, β = 89.73 °, γ = 60.21 °
Na: neighbours 5 to 8 O at 2.23–3.03 Å
Zn: neighbours 4 to 6 O at 1.86–2.35 Å
Si: neighbours 4 O at 1.57–1.69 Å
Sn: neighbours 6 O at 1.94–2.38 Å
S: neighbours 4 O at 1.43–1.53 Å
O: neighbours 0 to 1 Si at 1.57–1.69 Å, 0 to 1 Zn at 1.86–2.35 Å, 0 to 3 Na at 2.23–3.03 Å, 0 to 1 S at 1.43–1.53 Å, 0 to 1 Sn at 1.94–2.38 Å
Volume 494.9 Å³ per formula unit, formation energy −1974 kcal/mol

### Li4VO3F2
Space group C2/c (No. 15), 40 atoms in the conventional cell
Cell: a = 8.914 Å, b = 5.777 Å, c = 7.805 Å, β = 100.36 °
Li ×8 at 0.7984 0.8292 0.8645; neighbours 3 O at 1.93–2.15 Å, 2 F at 1.96–1.99 Å
Li ×8 at 0.5883 0.1568 0.9442; neighbours 3 O at 1.92–2.03 Å, 2 F at 1.99–2.19 Å
V ×4 at 0.5000 0.6585 0.7500; neighbours 3 O at 1.72–1.79 Å, 2 F at 2.03 Å
O ×8 at 0.5931 0.8255 0.9312; neighbours 1 V at 1.79 Å, 4 Li at 1.92–2.03 Å
O ×4 at 0.5000 0.3616 0.7500; neighbours 1 V at 1.72 Å, 4 Li at 1.97–2.15 Å
F ×8 at 0.8055 0.1684 0.8497; neighbours 4 Li at 1.96–2.19 Å, 1 V at 2.03 Å
Volume 98.8 Å³ per formula unit, formation energy −618 kcal/mol

### MnOF
Space group P-1 (No. 2), 18 atoms in the conventional cell
Cell: a = 4.512 Å, b = 5.585 Å, c = 7.625 Å, α = 84.93 °, β = 88.12 °, γ = 87.52 °
Mn ×1 at 0.5000 0.5000 0.0000; neighbours 4 O at 1.95–2.05 Å, 2 F at 2.10 Å
Mn ×2 at 0.5156 0.8305 0.6492; neighbours 3 O at 1.86–1.95 Å, 3 F at 1.93–2.10 Å
Mn ×2 at 0.0196 0.3409 0.6859; neighbours 3 O at 1.89–1.95 Å, 3 F at 1.98–2.13 Å
Mn ×1 at 0.0000 0.0000 0.0000; neighbours 2 O at 1.91 Å, 4 F at 1.92–2.00 Å
O ×2 at 0.8009 0.7193 0.0936; neighbours 3 Mn at 1.89–2.05 Å
O ×2 at 0.7023 0.5433 0.7707; neighbours 3 Mn at 1.92–1.95 Å
O ×2 at 0.7072 0.8793 0.4296; neighbours 3 Mn at 1.86–1.95 Å
F ×2 at 0.8040 0.3673 0.4633; neighbours 3 Mn at 1.98–2.10 Å
F ×2 at 0.7681 0.0452 0.7925; neighbours 3 Mn at 1.92–2.13 Å
F ×2 at 0.7261 0.2098 0.1374; neighbours 3 Mn at 1.93–2.10 Å
Volume 31.9 Å³ per formula unit, formation energy −161 kcal/mol

### DyPdSb
Space group P6_3mc (No. 186), 6 atoms in the conventional cell
Cell: a = 4.532 Å, c = 7.283 Å
Dy ×2 at 0.0000 0.0000 0.5003; neighbours 6 Pd at 2.92–3.52 Å, 6 Sb at 3.09–3.30 Å, 8 Dy at 3.64–4.53 Å
Sb ×2 at 0.3333 0.6667 0.7248; neighbours 4 Pd at 2.71–2.92 Å, 6 Dy at 3.09–3.30 Å
Pd ×2 at 0.6667 0.3333 0.8239; neighbours 4 Sb at 2.71–2.92 Å, 6 Dy at 2.92–3.52 Å
Volume 64.8 Å³ per formula unit, formation energy −86 kcal/mol
Same arrangement of atoms: CeZnIn, CeAgPb, GdCuPb, ErCuPb

### Co3Ge6N11
Space group P1 (No. 1), 40 atoms in the conventional cell
Cell: a = 5.033 Å, b = 9.413 Å, c = 10.480 Å, α = 89.78 °, β = 87.03 °, γ = 87.50 °
Co ×1 at 0.9777 0.1586 0.2768; neighbours 4 N at 1.91–2.21 Å
Co ×1 at 0.8293 0.8097 0.7014; neighbours 4 N at 1.81–2.06 Å
Co ×1 at 0.8361 0.6916 0.2060; neighbours 4 N at 1.87–2.05 Å
Co ×1 at 0.0865 0.3140 0.8541; neighbours 4 N at 2.00–2.13 Å
Co ×1 at 0.9497 0.4193 0.4400; neighbours 5 N at 1.92–2.06 Å
Co ×1 at 0.9872 0.0160 0.9081; neighbours 4 N at 1.90–2.06 Å
Ge ×1 at 0.5286 0.6886 0.4391; neighbours 4 N at 1.79–1.91 Å, 1 Ge at 2.87 Å
Ge ×1 at 0.5206 0.2798 0.5412; neighbours 4 N at 1.80–1.85 Å
Ge ×1 at 0.5615 0.2293 0.0521; neighbours 4 N at 1.81–1.87 Å
Ge ×1 at 0.5225 0.8043 0.9408; neighbours 4 N at 1.81–1.91 Å
Ge ×1 at 0.5242 0.4047 0.2810; neighbours 4 N at 1.82–1.88 Å
Ge ×1 at 0.5356 0.5572 0.7194; neighbours 4 N at 1.82–1.93 Å
Ge ×1 at 0.5412 0.1050 0.7818; neighbours 4 N at 1.78–1.86 Å
Ge ×1 at 0.5219 0.9440 0.2281; neighbours 4 N at 1.82–1.88 Å
Ge ×1 at 0.0557 0.6404 0.9102; neighbours 4 N at 1.83–1.88 Å
Ge ×1 at 0.0424 0.4074 0.1230; neighbours 4 N at 1.82–1.86 Å
Ge ×1 at 0.0416 0.1117 0.6140; neighbours 4 N at 1.82–1.88 Å
Ge ×1 at 0.0443 0.8571 0.4131; neighbours 4 N at 1.81–1.88 Å, 1 Ge at 2.87 Å
N ×1 at 0.7200 0.5495 0.3438; neighbours 2 Ge at 1.85 Å, 2 Co at 1.96–2.05 Å
N ×1 at 0.6833 0.4395 0.5949; neighbours 2 Ge at 1.82–1.85 Å, 1 Co at 2.06 Å
N ×1 at 0.6979 0.0977 0.1683; neighbours 2 Ge at 1.82–1.87 Å, 1 Co at 1.96 Å
N ×1 at 0.6910 0.9351 0.8343; neighbours 2 Ge at 1.83–1.86 Å, 2 Co at 1.90 Å
N ×1 at 0.7148 0.2789 0.3861; neighbours 2 Ge at 1.85–1.88 Å, 2 Co at 1.92–2.02 Å
N ×1 at 0.6016 0.7133 0.6092; neighbours 1 Co at 1.81 Å, 2 Ge at 1.86–1.90 Å
N ×1 at 0.7414 0.1964 0.8978; neighbours 2 Ge at 1.83–1.86 Å, 2 Co at 2.06–2.13 Å
N ×1 at 0.6027 0.8022 0.1068; neighbours 2 Ge at 1.81–1.86 Å, 1 Co at 1.89 Å
N ×1 at 0.1864 0.6770 0.4034; neighbours 2 Ge at 1.79–1.81 Å
N ×1 at 0.1687 0.2650 0.5279; neighbours 2 Ge at 1.80–1.82 Å, 1 Co at 2.03 Å
N ×1 at 0.2052 0.2602 0.0278; neighbours 2 Ge at 1.83 Å, 1 Co at 2.00 Å
N ×1 at 0.1714 0.8273 0.9071; neighbours 2 Ge at 1.82–1.88 Å, 1 Co at 1.97 Å
N ×1 at 0.1654 0.3662 0.2843; neighbours 2 Ge at 1.86 Å, 2 Co at 1.97–2.21 Å
N ×1 at 0.2320 0.5059 0.8062; neighbours 2 Ge at 1.82–1.84 Å, 1 Co at 2.03 Å
N ×1 at 0.1865 0.1230 0.7747; neighbours 2 Ge at 1.79–1.87 Å, 2 Co at 1.98–2.02 Å
N ×1 at 0.1973 0.9918 0.3062; neighbours 2 Ge at 1.83–1.85 Å, 1 Co at 1.91 Å
N ×1 at 0.7221 0.6648 0.8399; neighbours 3 Ge at 1.87–1.93 Å, 1 Co at 2.06 Å
N ×1 at 0.6768 0.3903 0.1203; neighbours 3 Ge at 1.81–1.86 Å
N ×1 at 0.6776 0.1345 0.6248; neighbours 3 Ge at 1.78–1.83 Å
N ×1 at 0.7128 0.8312 0.3441; neighbours 3 Ge at 1.88–1.91 Å, 1 Co at 2.01 Å
N ×1 at 0.0241 0.9162 0.5813; neighbours 2 Ge at 1.85–1.88 Å, 1 Co at 1.87 Å
N ×1 at 0.0513 0.5954 0.0807; neighbours 2 Ge at 1.82 Å, 1 Co at 1.87 Å
Volume 247.7 Å³ per formula unit, formation energy 150 kcal/mol

### YPtAu2
Space group I4/mmm (No. 139), 8 atoms in the conventional cell
Cell: a = 4.059 Å, c = 8.782 Å
Y ×2 at 0.0000 0.0000 0.0000; neighbours 4 Pt at 2.87 Å, 8 Au at 2.99 Å, 4 Y at 4.06 Å
Pt ×2 at 0.0000 0.0000 0.5000; neighbours 4 Y at 2.87 Å, 8 Au at 2.99 Å
Au ×4 at 0.5000 0.0000 0.2500; neighbours 4 Au at 2.87 Å, 4 Pt at 2.99 Å, 4 Y at 2.99 Å
Volume 72.3 Å³ per formula unit, formation energy −70 kcal/mol

### BaMg6SnO8
Space group P1 (No. 1), 16 atoms in the conventional cell
Cell: a = 3.967 Å, b = 7.137 Å, c = 8.071 Å, α = 107.20 °, β = 90.00 °, γ = 91.62 °
Ba ×1 at 0.0200 0.1409 0.5975; neighbours 7 O at 2.54–3.52 Å
Mg ×1 at 0.4918 0.5782 0.9562; neighbours 5 O at 2.01–2.22 Å
Mg ×1 at 0.4922 0.5833 0.4566; neighbours 5 O at 2.02–2.22 Å
Mg ×1 at 0.5058 0.8791 0.7802; neighbours 5 O at 1.99–2.05 Å
Mg ×1 at 0.5061 0.8641 0.2830; neighbours 5 O at 1.99–2.07 Å
Mg ×1 at 0.9910 0.6022 0.7120; neighbours 5 O at 1.98–2.08 Å
Mg ×1 at 0.9890 0.4916 0.1837; neighbours 4 O at 2.06–2.11 Å
Sn ×1 at 0.0141 0.0543 0.0800; neighbours 4 O at 2.04–2.23 Å
O ×1 at 0.0073 0.9067 0.8083; neighbours 3 Mg at 2.00–2.08 Å, 1 Sn at 2.13 Å, 1 Ba at 2.71 Å
O ×1 at 0.0095 0.9323 0.2794; neighbours 1 Sn at 2.04 Å, 2 Mg at 2.04 Å, 1 Ba at 2.56 Å
O ×1 at 0.4906 0.5871 0.7080; neighbours 5 Mg at 1.98–2.02 Å, 1 Ba at 3.52 Å
O ×1 at 0.4928 0.5728 0.2042; neighbours 5 Mg at 1.99–2.06 Å
O ×1 at 0.5067 0.9036 0.0395; neighbours 3 Mg at 2.05–2.22 Å, 2 Sn at 2.23 Å
O ×1 at 0.5081 0.9088 0.5420; neighbours 3 Mg at 2.00–2.22 Å, 2 Ba at 2.54 Å
O ×1 at 0.9873 0.4960 0.9235; neighbours 4 Mg at 2.06–2.11 Å, 1 Ba at 3.07 Å
O ×1 at 0.9877 0.4990 0.4458; neighbours 4 Mg at 2.05–2.10 Å, 1 Ba at 3.15 Å
Volume 218.2 Å³ per formula unit, formation energy −986 kcal/mol